# Relaxed crystal structures (calculated, ±1.2 kcal/mol per atom)

### FeSb2O6
Space group P4_2/mnm (No. 136), 18 atoms in the conventional cell
Cell: a = 4.655 Å, c = 9.319 Å
Fe ×2 at 0.5000 0.5000 0.5000; neighbours 6 O at 2.05–2.09 Å
Sb ×4 at 0.5000 0.5000 0.8323; neighbours 6 O at 1.97–1.99 Å
O ×4 at 0.8118 0.8118 0.5000; neighbours 2 Sb at 1.99 Å, 1 Fe at 2.05 Å
O ×8 at 0.8003 0.8003 0.8257; neighbours 2 Sb at 1.97 Å, 1 Fe at 2.09 Å
Volume 101.0 Å³ per formula unit, formation energy -347 kcal/mol

### BaMgCuYFeO5
Space group P1 (No. 1), 10 atoms in the conventional cell
Cell: a = 3.465 Å, b = 5.473 Å, c = 8.047 Å, α = 101.47 °, β = 94.46 °, γ = 91.70 °
Ba ×1 at 0.0337 0.8166 0.9497; neighbours 5 O at 2.50–2.99 Å
Y ×1 at 0.9474 0.0935 0.5232; neighbours 6 O at 2.19–2.39 Å
Mg ×1 at 0.4313 0.6002 0.5634; neighbours 6 O at 2.07–2.27 Å
Fe ×1 at 0.6235 0.4441 0.2421; neighbours 3 O at 1.85–1.92 Å
Cu ×1 at 0.5178 0.2687 0.8529; neighbours 2 O at 1.83–1.88 Å
O ×1 at 0.9027 0.6946 0.4076; neighbours 1 Fe at 1.89 Å, 1 Y at 2.19 Å, 2 Mg at 2.24–2.27 Å
O ×1 at 0.4315 0.2371 0.3872; neighbours 1 Fe at 1.92 Å, 1 Mg at 2.20 Å, 2 Y at 2.27 Å
O ×1 at 0.9714 0.4765 0.6866; neighbours 2 Mg at 2.10–2.24 Å, 1 Y at 2.24 Å, 1 Ba at 2.52 Å
O ×1 at 0.4751 0.9682 0.6907; neighbours 1 Cu at 1.88 Å, 1 Mg at 2.07 Å, 2 Y at 2.37–2.39 Å, 2 Ba at 2.91–2.99 Å
O ×1 at 0.5323 0.5338 0.0336; neighbours 1 Cu at 1.83 Å, 1 Fe at 1.85 Å, 2 Ba at 2.50–2.51 Å
Volume 149.0 Å³ per formula unit, formation energy -555 kcal/mol

### Li3CuCPO7
Space group P2_1 (No. 4), 26 atoms in the conventional cell
Cell: a = 4.972 Å, b = 6.175 Å, c = 8.377 Å, β = 90.96 °
Li ×2 at 0.9604 0.5213 0.4960; neighbours 5 O at 1.97–2.11 Å
Li ×2 at 0.5850 0.2254 0.6904; neighbours 4 O at 1.93–2.30 Å
Li ×2 at 0.5544 0.3961 0.0391; neighbours 4 O at 1.92–2.23 Å
Cu ×2 at 0.9563 0.7480 0.7744; neighbours 5 O at 1.91–2.09 Å
P ×2 at 0.0422 0.2479 0.8452; neighbours 4 O at 1.53–1.55 Å
C ×2 at 0.4634 0.7371 0.6147; neighbours 3 O at 1.28–1.30 Å
O ×2 at 0.6315 0.7115 0.5027; neighbours 1 C at 1.28 Å, 2 Li at 1.93–2.02 Å
O ×2 at 0.2098 0.7497 0.5779; neighbours 1 C at 1.30 Å, 2 Li at 1.97–1.99 Å, 1 Cu at 2.09 Å
O ×2 at 0.9303 0.0566 0.7441; neighbours 1 P at 1.55 Å, 1 Cu at 1.93 Å, 2 Li at 2.05–2.10 Å
O ×2 at 0.9533 0.4414 0.7406; neighbours 1 P at 1.54 Å, 1 Cu at 1.91 Å, 2 Li at 2.11–2.30 Å
O ×2 at 0.5394 0.7518 0.7606; neighbours 1 C at 1.28 Å, 1 Li at 1.96 Å, 1 Cu at 2.07 Å
O ×2 at 0.3455 0.2273 0.8732; neighbours 1 P at 1.53 Å, 3 Li at 1.96–2.23 Å
O ×2 at 0.8950 0.2604 0.0034; neighbours 1 P at 1.53 Å, 1 Li at 1.92 Å, 1 Cu at 1.99 Å
Volume 128.6 Å³ per formula unit, formation energy -634 kcal/mol

### Pm2ZnPb
Space group Fm-3m (No. 225), 16 atoms in the conventional cell
Cell: a = 7.479 Å
Pm ×8 at 0.7500 0.2500 0.7500; neighbours 4 Pb at 3.24 Å, 4 Zn at 3.24 Å, 6 Pm at 3.74 Å
Zn ×4 at 0.5000 0.0000 0.5000; neighbours 8 Pm at 3.24 Å
Pb ×4 at 0.0000 0.0000 0.5000; neighbours 8 Pm at 3.24 Å
Volume 104.6 Å³ per formula unit, formation energy -49 kcal/mol


# Relaxed crystal structures (±0.05 eV per atom)

MgCo4Mn2O12
Space group Cm (No. 8), 38 atoms in the conventional cell
Cell: a = 4.850 Å, b = 8.396 Å, c = 9.391 Å, β = 99.64 °
Mg ×2 at 0.9160 0.0000 0.7461
Mn ×2 at 0.0087 0.0000 0.0317
Mn ×2 at 0.4891 0.0000 0.4816
Co ×4 at 0.5008 0.8333 0.0075
Co ×4 at 0.4940 0.3323 0.4849
O ×2 at 0.7974 0.0000 0.3841
O ×2 at 0.6503 0.0000 0.9043
O ×2 at 0.3842 0.0000 0.1143
O ×4 at 0.3608 0.3255 0.1139
O ×2 at 0.1866 0.0000 0.5952
O ×4 at 0.7009 0.8387 0.5954
O ×4 at 0.2921 0.8315 0.3841
O ×4 at 0.6259 0.3415 0.9043
Volume 188.5 Å³ per formula unit, formation energy -28.68 eV per formula unit

C2HO2
Space group P2_1/m (No. 11), 20 atoms in the conventional cell
Cell: a = 6.131 Å, b = 5.092 Å, c = 6.148 Å, β = 90.10 °
H ×2 at 0.2026 0.7500 0.7786
H ×2 at 0.7735 0.7500 0.2897
C ×2 at 0.8913 0.7500 0.8087
C ×2 at 0.3231 0.2500 0.0896
C ×2 at 0.4214 0.2500 0.3137
C ×2 at 0.8001 0.7500 0.5992
O ×2 at 0.3945 0.2500 0.9037
O ×2 at 0.6055 0.2500 0.3914
O ×2 at 0.0847 0.7500 0.8928
O ×2 at 0.8877 0.7500 0.4080
Volume 48.0 Å³ per formula unit, formation energy -3.29 eV per formula unit

Tl2Ba2Ca3Ni4O12
Space group I4/mmm (No. 139), 46 atoms in the conventional cell
Cell: a = 3.766 Å, c = 42.992 Å
Ba ×4 at 0.5000 0.5000 0.6561
Ca ×4 at 0.5000 0.5000 0.5744
Ca ×2 at 0.5000 0.5000 0.5000
Tl ×4 at 0.0000 0.0000 0.7236
Ni ×4 at 0.0000 0.0000 0.5374
Ni ×4 at 0.5000 0.5000 0.8916
O ×8 at 0.5000 0.0000 0.8891
O ×8 at 0.0000 0.5000 0.5370
O ×4 at 0.5000 0.5000 0.7289
O ×4 at 0.5000 0.5000 0.8225
Volume 304.9 Å³ per formula unit, formation energy -44.44 eV per formula unit
Same arrangement of atoms: Tl2Ba2Ca3Cu4O12